Crystal structures (computed, from a machine-learned potential, ±3 kJ/mol per atom)

### Ca6Co3RhO12
Space group R-3 (No. 148), 66 atoms in the conventional cell
Cell: a = 9.077 Å, c = 10.497 Å
Ca ×18 at 0.6324 0.0041 0.7484; neighbours 8 O at 2.29–2.56 Å
Co ×6 at 0.6667 0.3333 0.0807; neighbours 6 O at 2.06 Å
Co ×3 at 0.6667 0.3333 0.8333; neighbours 6 O at 1.91 Å
Rh ×3 at 0.6667 0.3333 0.3333; neighbours 6 O at 2.00 Å
O ×18 at 0.5141 0.3559 0.9465; neighbours 2 Co at 1.91–2.06 Å, 4 Ca at 2.35–2.52 Å
O ×18 at 0.1759 0.4870 0.7876; neighbours 1 Rh at 2.00 Å, 1 Co at 2.07 Å, 4 Ca at 2.29–2.56 Å
Volume 249.7 Å³ per formula unit, formation energy -4944 kJ/mol

### Li5Fe5O12
Space group P1 (No. 1), 44 atoms in the conventional cell
Cell: a = 4.954 Å, b = 4.976 Å, c = 19.222 Å, α = 93.10 °, β = 92.94 °, γ = 119.09 °
Li ×1 at 0.4930 0.9869 0.4987; neighbours 6 O at 2.06–2.18 Å
Li ×1 at 0.8388 0.6401 0.4979; neighbours 6 O at 1.99–2.34 Å
Li ×1 at 0.1309 0.6167 0.3750; neighbours 6 O at 2.05–2.14 Å
Li ×1 at 0.0993 0.9004 0.2522; neighbours 6 O at 1.99–2.30 Å
Li ×1 at 0.9882 0.4982 0.9987; neighbours 6 O at 2.05–2.19 Å
Li ×1 at 0.7634 0.2499 0.2511; neighbours 6 O at 2.05–2.21 Å
Li ×1 at 0.6243 0.1263 0.8750; neighbours 6 O at 2.00–2.14 Å
Li ×1 at 0.6019 0.4053 0.7525; neighbours 6 O at 1.99–2.33 Å
Li ×1 at 0.2582 0.7577 0.7515; neighbours 6 O at 2.05–2.17 Å
Li ×1 at 0.6526 0.8516 0.9975; neighbours 6 O at 1.99–2.30 Å
Fe ×1 at 0.7073 0.5356 0.1243; neighbours 6 O at 1.96–2.04 Å
Fe ×1 at 0.3753 0.8750 0.1249; neighbours 6 O at 1.84–2.08 Å
Fe ×1 at 0.0434 0.2145 0.1257; neighbours 6 O at 1.96–2.04 Å
Fe ×1 at 0.4561 0.2921 0.3749; neighbours 6 O at 1.86–1.90 Å
Fe ×1 at 0.7932 0.9541 0.3750; neighbours 6 O at 1.86–1.91 Å
Fe ×1 at 0.2038 0.0428 0.6249; neighbours 6 O at 1.95–2.06 Å
Fe ×1 at 0.8724 0.3744 0.6251; neighbours 6 O at 1.85–2.09 Å
Fe ×1 at 0.5325 0.7147 0.6252; neighbours 6 O at 1.97–2.05 Å
Fe ×1 at 0.9601 0.7998 0.8753; neighbours 6 O at 1.86–1.91 Å
Fe ×1 at 0.2885 0.4530 0.8748; neighbours 6 O at 1.86–1.91 Å
O ×1 at 0.3937 0.2009 0.1795; neighbours 3 Fe at 1.84–2.04 Å, 2 Li at 2.14 Å
O ×1 at 0.3568 0.5488 0.0705; neighbours 3 Fe at 1.84–2.04 Å, 2 Li at 2.14–2.16 Å
O ×1 at 0.7018 0.1926 0.0653; neighbours 3 Fe at 1.96–2.08 Å, 2 Li at 1.99–2.06 Å
O ×1 at 0.5177 0.6538 0.4282; neighbours 2 Fe at 1.86–1.90 Å, 3 Li at 2.05–2.14 Å
O ×1 at 0.8870 0.7000 0.6801; neighbours 3 Fe at 1.86–2.06 Å, 2 Li at 2.12 Å
O ×1 at 0.7455 0.6010 0.3233; neighbours 2 Fe at 1.87 Å, 3 Li at 2.07–2.26 Å
O ×1 at 0.4731 0.9792 0.3214; neighbours 2 Fe at 1.86–1.91 Å, 3 Li at 2.05–2.14 Å
O ×1 at 0.8430 0.0326 0.5715; neighbours 3 Fe at 1.88–1.99 Å, 2 Li at 2.09–2.34 Å
O ×1 at 0.1880 0.7043 0.5653; neighbours 3 Fe at 1.95–2.09 Å, 2 Li at 1.99–2.06 Å
O ×1 at 0.0488 0.5574 0.1847; neighbours 3 Fe at 1.96–2.08 Å, 2 Li at 1.99–2.06 Å
O ×1 at 0.7182 0.9015 0.1793; neighbours 3 Fe at 1.89–2.03 Å, 2 Li at 2.07–2.30 Å
O ×1 at 0.9965 0.1470 0.9262; neighbours 2 Fe at 1.86–1.88 Å, 3 Li at 2.00–2.23 Å
O ×1 at 0.7686 0.2748 0.4285; neighbours 2 Fe at 1.86–1.91 Å, 3 Li at 2.06–2.14 Å
O ×1 at 0.2517 0.1054 0.8239; neighbours 2 Fe at 1.86–1.88 Å, 3 Li at 2.00–2.25 Å
O ×1 at 0.1472 0.0039 0.4266; neighbours 2 Fe at 1.87–1.89 Å, 3 Li at 2.08–2.30 Å
O ×1 at 0.0327 0.8485 0.0707; neighbours 3 Fe at 1.89–2.03 Å, 2 Li at 2.08–2.30 Å
O ×1 at 0.9717 0.4836 0.8216; neighbours 2 Fe at 1.86–1.90 Å, 3 Li at 2.05–2.14 Å
O ×1 at 0.0941 0.2290 0.3216; neighbours 2 Fe at 1.86–1.90 Å, 3 Li at 2.06–2.12 Å
O ×1 at 0.5425 0.0592 0.6848; neighbours 3 Fe at 1.95–2.08 Å, 2 Li at 1.99–2.05 Å
O ×1 at 0.2140 0.4039 0.6786; neighbours 3 Fe at 1.87–2.00 Å, 2 Li at 2.11–2.33 Å
O ×1 at 0.2770 0.7690 0.9285; neighbours 2 Fe at 1.86–1.90 Å, 3 Li at 2.05–2.14 Å
O ×1 at 0.6554 0.5260 0.9287; neighbours 2 Fe at 1.87–1.91 Å, 3 Li at 2.04–2.14 Å
O ×1 at 0.5469 0.3595 0.5699; neighbours 3 Fe at 1.85–2.06 Å, 2 Li at 2.10–2.14 Å
O ×1 at 0.5929 0.7266 0.8214; neighbours 2 Fe at 1.87–1.91 Å, 3 Li at 2.04–2.15 Å
Volume 205.9 Å³ per formula unit, formation energy -3616 kJ/mol

### Mg6ZnCoO8
Space group P4/mmm (No. 123), 16 atoms in the conventional cell
Cell: a = 4.203 Å, c = 8.410 Å
Mg ×1 at 0.5000 0.5000 0.0000; neighbours 6 O at 2.10 Å
Mg ×1 at 0.5000 0.5000 0.5000; neighbours 6 O at 2.10 Å
Mg ×4 at 0.0000 0.5000 0.2500; neighbours 6 O at 2.10 Å
Zn ×1 at 0.0000 0.0000 0.0000; neighbours 6 O at 2.10 Å
Co ×1 at 0.0000 0.0000 0.5000; neighbours 6 O at 2.10 Å
O ×2 at 0.0000 0.0000 0.2500; neighbours 4 Mg at 2.10 Å, 1 Co at 2.10 Å, 1 Zn at 2.10 Å
O ×2 at 0.5000 0.5000 0.2500; neighbours 6 Mg at 2.10 Å
O ×2 at 0.0000 0.5000 0.0000; neighbours 4 Mg at 2.10 Å, 2 Zn at 2.10 Å
O ×2 at 0.0000 0.5000 0.5000; neighbours 4 Mg at 2.10 Å, 2 Co at 2.10 Å
Volume 148.6 Å³ per formula unit, formation energy -4191 kJ/mol

### Sr2LaI7
Space group P2_1 (No. 4), 40 atoms in the conventional cell
Cell: a = 8.186 Å, b = 14.663 Å, c = 14.631 Å, β = 97.56 °
Sr ×2 at 0.2950 0.5170 0.2642; neighbours 6 I at 3.24–3.45 Å
Sr ×2 at 0.2734 0.1219 0.3319; neighbours 7 I at 3.26–3.55 Å
Sr ×2 at 0.2246 0.7995 0.8325; neighbours 7 I at 3.31–3.50 Å
Sr ×2 at 0.1028 0.3794 0.7342; neighbours 6 I at 3.17–3.47 Å
La ×2 at 0.3547 0.8421 0.4448; neighbours 6 I at 3.09–3.22 Å
La ×2 at 0.3109 0.0839 0.9339; neighbours 6 I at 3.09–3.24 Å
I ×2 at 0.3729 0.6732 0.1191; neighbours 1 La at 3.09 Å, 1 Sr at 3.24 Å
I ×2 at 0.5061 0.4026 0.0125; neighbours 1 La at 3.10 Å, 1 Sr at 3.31 Å
I ×2 at 0.4395 0.5171 0.4970; neighbours 1 La at 3.13 Å, 2 Sr at 3.45–3.55 Å
I ×2 at 0.4213 0.1629 0.1344; neighbours 1 La at 3.17 Å, 2 Sr at 3.33–3.50 Å
I ×2 at 0.3295 0.2526 0.6077; neighbours 1 La at 3.09 Å, 1 Sr at 3.35 Å
I ×2 at 0.3641 0.7406 0.6330; neighbours 1 La at 3.12 Å, 2 Sr at 3.38–3.42 Å
I ×2 at 0.3055 0.9165 0.2407; neighbours 1 La at 3.16 Å, 2 Sr at 3.32–3.45 Å
I ×2 at 0.3026 0.9981 0.7295; neighbours 1 La at 3.24 Å, 2 Sr at 3.30–3.38 Å
I ×2 at 0.1188 0.3267 0.3244; neighbours 3 Sr at 3.26–3.41 Å
I ×2 at 0.0780 0.5891 0.8139; neighbours 3 Sr at 3.30–3.38 Å
I ×2 at 0.1101 0.6888 0.3572; neighbours 1 La at 3.17 Å, 2 Sr at 3.32–3.47 Å
I ×2 at 0.9103 0.7579 0.0877; neighbours 1 La at 3.12 Å, 1 Sr at 3.17 Å
I ×2 at 0.0535 0.9806 0.4573; neighbours 1 La at 3.22 Å, 2 Sr at 3.28–3.43 Å
I ×2 at 0.0163 0.4624 0.0826; neighbours 1 La at 3.20 Å, 2 Sr at 3.36–3.43 Å
Volume 435.2 Å³ per formula unit, formation energy -1715 kJ/mol

### Ba2CeZrO6
Space group Fm-3m (No. 225), 40 atoms in the conventional cell
Cell: a = 8.600 Å
Ba ×8 at 0.7500 0.2500 0.7500; neighbours 12 O at 3.04 Å
Ce ×4 at 0.0000 0.0000 0.0000; neighbours 6 O at 2.21 Å
Zr ×4 at 0.0000 0.5000 0.0000; neighbours 6 O at 2.09 Å
O ×24 at 0.7573 0.5000 0.0000; neighbours 1 Zr at 2.09 Å, 1 Ce at 2.21 Å, 4 Ba at 3.04 Å
Volume 159.0 Å³ per formula unit, formation energy -3443 kJ/mol

### FeSO7
Space group P1 (No. 1), 72 atoms in the conventional cell
Cell: a = 5.694 Å, b = 7.298 Å, c = 24.003 Å, α = 85.56 °, β = 85.29 °, γ = 89.79 °
Fe: neighbours 4 to 5 O at 1.57–2.19 Å
S: neighbours 4 O at 1.40–1.60 Å
O: neighbours 0 to 1 S at 1.40–1.60 Å, 0 to 2 Fe at 1.57–2.19 Å, 0 to 1 O at 1.20–1.44 Å
Volume 123.9 Å³ per formula unit, formation energy -773 kJ/mol